## Crystal structure (calculated, ±0.03 eV per atom)

Cs2InGaBr6
Space group Fm-3m (No. 225), 40 atoms in the conventional cell
Cell: a = 11.156 Å
Cs ×8; neighbours 12 Br at 3.95 Å
In ×4; neighbours 6 Br at 2.66 Å
Ga ×4; neighbours 6 Br at 2.92 Å
Br ×24; neighbours 1 In at 2.66 Å, 1 Ga at 2.92 Å, 4 Cs at 3.95 Å
Volume 347.1 Å³ per formula unit, formation energy -13.96 eV per formula unit
Same arrangement of atoms: Ba2CrBiO6, RbK2AuCl6, K2NaIrF6, Sr2CeBiO6

---

## Crystal structures (±3 kJ/mol per atom)

Cs2KGaBr6
Space group Fm-3m (No. 225), 40 atoms in the conventional cell
Cell: a = 11.135 Å
Cs ×8 at 0.2500 0.7500 0.2500; neighbours 12 Br at 3.95 Å
K ×4 at 0.0000 0.0000 0.5000; neighbours 6 Br at 3.05 Å
Ga ×4 at 0.5000 0.0000 0.5000; neighbours 6 Br at 2.51 Å
Br ×24 at 0.2258 0.0000 0.0000; neighbours 1 Ga at 2.51 Å, 1 K at 3.05 Å, 4 Cs at 3.95 Å
Volume 345.1 Å³ per formula unit, formation energy -1562 kJ/mol

CsRb2GaBr6
Space group Fm-3m (No. 225), 40 atoms in the conventional cell
Cell: a = 11.552 Å
Cs ×4 at 0.0000 0.0000 0.5000; neighbours 6 Br at 3.27 Å
Rb ×8 at 0.2500 0.7500 0.2500; neighbours 12 Br at 4.10 Å
Ga ×4 at 0.0000 0.0000 0.0000; neighbours 6 Br at 2.51 Å
Br ×24 at 0.2171 0.0000 0.0000; neighbours 1 Ga at 2.51 Å, 1 Cs at 3.27 Å, 4 Rb at 4.10 Å
Volume 385.4 Å³ per formula unit, formation energy -1457 kJ/mol